Relaxed crystal structures (computed, machine-learned potential, ±0.03 eV/atom)

### Ag4MnSb2S6
Space group P2_1/c (No. 14), 26 atoms in the conventional cell
Cell: a = 6.628 Å, b = 8.005 Å, c = 12.002 Å, β = 120.77 °
Mn ×2 at 0.5000 0.5000 0.5000
Ag ×4 at 0.7461 0.9660 0.5053
Ag ×4 at 0.2593 0.7212 0.1847
Sb ×4 at 0.1499 0.1569 0.1876
S ×4 at 0.6132 0.9145 0.2329
S ×4 at 0.2465 0.7337 0.9020
S ×4 at 0.1507 0.1703 0.9830
Volume 273.6 Å³ per formula unit, formation energy -0.366 eV/atom

### Ag2MnSn3S8
Space group R-3m (No. 166), 42 atoms in the conventional cell
Cell: a = 7.553 Å, c = 18.385 Å
Mn ×3 at 0.0000 0.0000 0.0000
Ag ×6 at 0.6667 0.3333 0.9464
Sn ×9 at 0.3333 0.1667 0.1667
S ×18 at 0.0293 0.5146 0.7554
S ×6 at 0.6667 0.3333 0.5786
Volume 302.8 Å³ per formula unit, formation energy -0.546 eV/atom
Same arrangement of atoms: Ag2CoSn3S8, Cu2MnSn3S8, Cu2NiSn3S8, Cu2FeSn3S8

### Ag2MnSnS4
Space group Pmn2_1 (No. 31), 16 atoms in the conventional cell
Cell: a = 7.873 Å, b = 7.134 Å, c = 6.651 Å
Mn ×2 at 0.0000 0.8439 0.4982
Ag ×4 at 0.2546 0.3263 0.5167
Sn ×2 at 0.0000 0.1667 0.0032
S ×2 at 0.0000 0.8586 0.8644
S ×4 at 0.2482 0.3337 0.8955
S ×2 at 0.0000 0.1577 0.3623
Volume 186.8 Å³ per formula unit, formation energy -0.537 eV/atom

### Ag2MnSn3S8
Space group P1 (No. 1), 14 atoms in the conventional cell
Cell: a = 6.811 Å, b = 7.477 Å, c = 7.506 Å, α = 62.16 °, β = 69.98 °, γ = 88.21 °
Mn ×1 at 0.9999 0.4998 0.5000
Ag ×1 at 0.4999 0.4999 0.5000
Ag ×1 at 0.5010 0.5003 0.0014
Sn ×1 at 0.3331 0.0279 0.3654
Sn ×1 at 0.6664 0.9721 0.6345
Sn ×1 at 1.0000 0.9999 0.9997
S ×1 at 0.1673 0.3530 0.7933
S ×1 at 0.2847 0.8508 0.7492
S ×1 at 0.8387 0.6851 0.7233
S ×1 at 0.7313 0.1667 0.7884
S ×1 at 0.8324 0.6468 0.2068
S ×1 at 0.7150 0.1489 0.2506
S ×1 at 0.1617 0.3155 0.2760
S ×1 at 0.2685 0.8333 0.2114
Volume 313.8 Å³ per formula unit, formation energy -0.369 eV/atom

### Ag6Mo10O33
Space group P-1 (No. 2), 49 atoms in the conventional cell
Cell: a = 7.519 Å, b = 8.191 Å, c = 11.259 Å, α = 82.80 °, β = 76.87 °, γ = 73.41 °
Ag ×2 at 0.5234 0.5451 0.2408
Ag ×2 at 0.1591 0.4804 0.2045
Ag ×2 at 0.3502 0.0090 0.2499
Mo ×2 at 0.8205 0.9988 0.3167
Mo ×2 at 0.7046 0.2039 0.0167
Mo ×2 at 0.8550 0.7976 0.0300
Mo ×2 at 0.9265 0.2326 0.4913
Mo ×2 at 0.5703 0.7749 0.5126
O ×2 at 0.8173 0.8260 0.4805
O ×2 at 0.7045 0.1748 0.4648
O ×2 at 0.6117 0.6182 0.4160
O ×2 at 0.1893 0.6506 0.3853
O ×2 at 0.5565 0.9862 0.3796
O ×2 at 0.0341 0.0077 0.3768
O ×2 at 0.9627 0.3767 0.3712
O ×2 at 0.3953 0.3277 0.3481
O ×1 at 0.0000 0.0000 0.0000
O ×2 at 0.8862 0.3342 0.9798
O ×2 at 0.3499 0.0057 0.9180
O ×2 at 0.4933 0.6496 0.9152
O ×2 at 0.2484 0.3544 0.8892
O ×2 at 0.9052 0.8263 0.2270
O ×2 at 0.8264 0.7943 0.8827
O ×2 at 0.6709 0.2019 0.8702
O ×2 at 0.2175 0.8277 0.7879
Volume 645.8 Å³ per formula unit, formation energy -1.660 eV/atom

### Ag2Mo3O12
Space group Pnma (No. 62), 68 atoms in the conventional cell
Cell: a = 14.215 Å, b = 7.590 Å, c = 8.927 Å
Ag ×4 at 0.5000 0.0000 0.0000
Ag ×4 at 0.3063 0.7500 0.9518
Mo ×8 at 0.3996 0.0010 0.6144
Mo ×4 at 0.4134 0.7500 0.3229
O ×8 at 0.5549 0.0135 0.6180
O ×8 at 0.2854 0.0343 0.5625
O ×8 at 0.3945 0.9586 0.8055
O ×4 at 0.4111 0.7500 0.5667
O ×4 at 0.2946 0.7500 0.3211
O ×4 at 0.4306 0.2500 0.6184
O ×4 at 0.4457 0.7500 0.1304
O ×4 at 0.3279 0.2500 0.2098
O ×4 at 0.3619 0.2500 0.0860
Volume 240.8 Å³ per formula unit, formation energy -1.418 eV/atom


Relaxed crystal structures (±0.9 kcal/mol per atom)

Ag6U3Mo5O27
Space group C2/c (No. 15), 164 atoms in the conventional cell
Cell: a = 16.390 Å, b = 11.261 Å, c = 12.734 Å, β = 100.49 °
U ×4 at 0.0000 0.6415 0.2500; neighbours 7 O at 1.82–2.37 Å
U ×8 at 0.1294 0.3761 0.2196; neighbours 7 O at 1.81–2.38 Å
Ag ×8 at 0.2740 0.3911 0.6121; neighbours 5 O at 2.36–2.60 Å
Ag ×8 at 0.9311 0.6200 0.5309; neighbours 4 O at 2.26–2.63 Å
Ag ×8 at 0.9279 0.8899 0.0439; neighbours 6 O at 2.34–2.73 Å
Mo ×8 at 0.2194 0.6424 0.3942; neighbours 5 O at 1.73–2.67 Å
Mo ×8 at 0.3573 0.6264 0.8297; neighbours 4 O at 1.74–1.81 Å
Mo ×4 at 0.0000 0.8713 0.7500; neighbours 4 O at 1.74–1.81 Å
O ×8 at 0.8312 0.2651 0.5302; neighbours 2 Mo at 1.73–2.67 Å, 1 Ag at 2.34 Å
O ×8 at 0.9080 0.2031 0.7360; neighbours 1 Mo at 1.80 Å, 1 U at 2.29 Å, 1 Ag at 2.73 Å
O ×8 at 0.2735 0.4665 0.9759; neighbours 1 Mo at 1.74 Å, 2 Ag at 2.36–2.67 Å
O ×8 at 0.8859 0.5477 0.9077; neighbours 1 U at 1.81 Å, 1 Ag at 2.48 Å
O ×8 at 0.5814 0.4570 0.8177; neighbours 1 Mo at 1.74 Å, 2 Ag at 2.49 Å
O ×8 at 0.5689 0.5347 0.5935; neighbours 1 Mo at 1.75 Å, 2 Ag at 2.40–2.43 Å
O ×8 at 0.8638 0.5646 0.1971; neighbours 1 Mo at 1.84 Å, 2 U at 2.37 Å
O ×4 at 0.0000 0.4419 0.2500; neighbours 3 U at 2.25–2.34 Å
O ×8 at 0.9615 0.7754 0.8442; neighbours 1 Mo at 1.81 Å, 1 U at 2.31 Å
O ×8 at 0.0017 0.6485 0.1074; neighbours 1 U at 1.82 Å, 1 Ag at 2.26 Å
O ×8 at 0.8269 0.2338 0.9132; neighbours 1 Mo at 1.74 Å, 2 Ag at 2.40–2.63 Å
O ×8 at 0.2189 0.2221 0.1847; neighbours 1 Mo at 1.79 Å, 1 U at 2.37 Å
O ×8 at 0.8560 0.3039 0.1500; neighbours 1 U at 1.83 Å, 2 Ag at 2.29–2.57 Å
O ×8 at 0.7328 0.5493 0.7416; neighbours 1 Mo at 1.81 Å, 1 U at 2.38 Å, 1 Ag at 2.60 Å
Volume 577.8 Å³ per formula unit, formation energy -1874 kcal/mol

AgPbMo12S16
Space group R-3 (No. 148), 90 atoms in the conventional cell
Cell: a = 9.158 Å, c = 22.392 Å
Ag ×3 at 0.6667 0.3333 0.3333; neighbours 8 S at 2.56–3.13 Å
Mo ×18 at 0.8253 0.8408 0.8023; neighbours 5 S at 2.42–2.50 Å, 4 Mo at 2.66–2.78 Å
Mo ×18 at 0.8217 0.8372 0.3006; neighbours 5 S at 2.37–2.50 Å, 4 Mo at 2.71–2.78 Å
Pb ×3 at 0.0000 0.0000 0.5000; neighbours 8 S at 2.69–3.08 Å
S ×6 at 0.0000 0.0000 0.8858; neighbours 3 Mo at 2.42 Å, 1 Ag at 2.56 Å
S ×6 at 0.0000 0.0000 0.3798; neighbours 3 Mo at 2.37 Å, 1 Pb at 2.69 Å
S ×18 at 0.6593 0.9566 0.4586; neighbours 4 Mo at 2.43–2.50 Å, 1 Pb at 3.08 Å
S ×18 at 0.3215 0.2891 0.2907; neighbours 4 Mo at 2.43–2.50 Å, 1 Ag at 3.13 Å
Volume 542.1 Å³ per formula unit, formation energy -491 kcal/mol

AgMo6S8
Space group R-3 (No. 148), 45 atoms in the conventional cell
Cell: a = 9.252 Å, c = 10.820 Å
Ag ×3 at 0.3333 0.6667 0.6667; neighbours 8 S at 2.40–3.16 Å
Mo ×18 at 0.1603 0.1760 0.3918; neighbours 5 S at 2.41–2.47 Å, 4 Mo at 2.70–2.81 Å
S ×18 at 0.3178 0.0331 0.4166; neighbours 4 Mo at 2.42–2.47 Å, 1 Ag at 3.16 Å
S ×6 at 0.0000 0.0000 0.7777; neighbours 1 Ag at 2.40 Å, 3 Mo at 2.41 Å
Volume 267.4 Å³ per formula unit, formation energy -244 kcal/mol